# Crystal structures (computed, machine-learned potential, ±0.05 eV per atom)

### K6Na14ZnTl18
Space group Pm-3 (No. 200), 39 atoms in the conventional cell
Cell: a = 10.420 Å
K ×6 at 0.5000 0.6876 0.0000; neighbours 6 Tl at 3.62–3.67 Å, 8 Na at 3.71–3.96 Å, 1 K at 3.91 Å
Na ×8 at 0.2192 0.7808 0.7808; neighbours 6 Tl at 3.22 Å, 3 Na at 3.75 Å, 3 K at 3.84 Å
Na ×6 at 0.0000 0.8300 0.5000; neighbours 4 Tl at 3.17–3.40 Å, 5 Na at 3.54–3.75 Å, 4 K at 3.71–3.96 Å
Tl ×6 at 0.0000 0.7786 0.0000; neighbours 6 Na at 3.23–3.40 Å, 4 Tl at 3.26 Å
Tl ×12 at 0.3459 0.5000 0.7521; neighbours 1 Zn at 3.08 Å, 3 Na at 3.17–3.22 Å, 5 Tl at 3.21–3.24 Å, 3 K at 3.62–3.67 Å
Zn ×1 at 0.5000 0.5000 0.5000; neighbours 12 Tl at 3.08 Å
Volume 1131.5 Å³ per formula unit, formation energy -7.13 eV per formula unit

### Y2V2O7
Space group Fdd2 (No. 43), 88 atoms in the conventional cell
Cell: a = 9.980 Å, b = 9.981 Å, c = 9.973 Å
Y ×16 at 0.3743 0.3758 0.8737; neighbours 8 O at 2.16–2.48 Å
V ×16 at 0.6288 0.3840 0.1332; neighbours 6 O at 1.79–2.08 Å
O ×8 at 0.2500 0.2500 0.9991; neighbours 4 Y at 2.16 Å
O ×8 at 0.2500 0.2500 0.7072; neighbours 2 V at 1.95 Å, 2 Y at 2.42 Å
O ×16 at 0.2513 0.5449 0.9955; neighbours 2 V at 1.93–1.95 Å, 2 Y at 2.41–2.48 Å
O ×16 at 0.5452 0.2507 0.9968; neighbours 2 V at 1.79–2.08 Å, 2 Y at 2.45 Å
O ×8 at 0.5000 0.5000 0.0453; neighbours 2 V at 1.94 Å, 2 Y at 2.46 Å
Volume 124.2 Å³ per formula unit, formation energy -35.57 eV per formula unit